# Relaxed crystal structures (computed, from a machine-learned potential, ±0.05 eV per atom)

Fe2VSe4
Space group Imm2 (No. 44), 14 atoms in the conventional cell
Cell: a = 4.851 Å, b = 9.869 Å, c = 6.277 Å
V ×2 at 0.0000 0.0000 0.9968; neighbours 5 Se at 2.29–2.56 Å
Fe ×4 at 0.5000 0.7454 0.7627; neighbours 5 Se at 2.43–2.59 Å
Se ×4 at 0.5000 0.7384 0.3758; neighbours 3 Fe at 2.43–2.53 Å, 1 V at 2.47 Å
Se ×2 at 0.5000 0.0000 0.8639; neighbours 2 V at 2.56 Å, 2 Fe at 2.59 Å
Se ×2 at 0.0000 0.0000 0.3620; neighbours 1 V at 2.29 Å, 2 Fe at 2.50 Å
Volume 150.2 Å³ per formula unit, formation energy -2.68 eV per formula unit

K3Na3Nb8P5O35
Space group C2 (No. 5), 108 atoms in the conventional cell
Cell: a = 15.548 Å, b = 8.939 Å, c = 11.336 Å, β = 117.32 °
K ×4 at 0.7945 0.2059 0.4997; neighbours 13 O at 2.77–3.43 Å
K ×2 at 0.0000 0.5920 0.5000; neighbours 13 O at 2.79–3.41 Å
Na ×4 at 0.6080 0.1056 0.0013; neighbours 6 O at 2.34–2.58 Å
Na ×2 at 0.5000 0.7849 0.0000; neighbours 6 O at 2.33–2.59 Å
Nb ×4 at 0.4496 0.3776 0.6920; neighbours 6 O at 1.86–2.08 Å
Nb ×4 at 0.2665 0.4974 0.7966; neighbours 6 O at 1.84–2.13 Å
Nb ×4 at 0.5622 0.7377 0.6906; neighbours 6 O at 1.84–2.08 Å
Nb ×4 at 0.8150 0.8822 0.3121; neighbours 6 O at 1.89–2.11 Å
P ×4 at 0.7218 0.7786 0.0005; neighbours 4 O at 1.53 Å
P ×4 at 0.4076 0.0002 0.7204; neighbours 4 O at 1.49–1.54 Å
P ×2 at 0.5000 0.4430 0.0000; neighbours 4 O at 1.53 Å
O ×4 at 0.2987 0.9639 0.6602; neighbours 1 P at 1.54 Å, 1 Nb at 2.06 Å, 2 K at 2.77–2.92 Å
O ×4 at 0.8838 0.8838 0.4997; neighbours 2 Nb at 1.89–1.94 Å, 3 K at 3.17–3.20 Å
O ×4 at 0.4140 0.1538 0.6631; neighbours 1 P at 1.54 Å, 1 Nb at 2.06 Å, 2 K at 2.79–2.94 Å
O ×4 at 0.5225 0.5814 0.2919; neighbours 2 Nb at 1.86–1.99 Å, 1 K at 2.96 Å
O ×4 at 0.4567 0.9988 0.8685; neighbours 1 P at 1.49 Å, 3 Na at 2.33 Å
O ×4 at 0.4509 0.8855 0.6610; neighbours 1 P at 1.54 Å, 1 Nb at 2.08 Å, 2 K at 2.78–2.93 Å
O ×4 at 0.2841 0.3283 0.9343; neighbours 1 P at 1.54 Å, 1 Nb at 2.10 Å, 1 Na at 2.49 Å
O ×4 at 0.8450 0.0992 0.2926; neighbours 2 Nb at 1.84–2.03 Å, 1 K at 2.95 Å
O ×2 at 0.0000 0.2319 0.5000; neighbours 2 Nb at 1.92 Å, 3 K at 3.20–3.22 Å
O ×4 at 0.5889 0.5453 0.0652; neighbours 1 P at 1.53 Å, 1 Nb at 2.11 Å, 1 Na at 2.47 Å
O ×4 at 0.7254 0.8901 0.1055; neighbours 1 P at 1.53 Å, 1 Nb at 2.11 Å, 1 Na at 2.54 Å
O ×4 at 0.4261 0.3238 0.2971; neighbours 2 Nb at 1.89–1.94 Å, 1 K at 2.91 Å
O ×4 at 0.6155 0.7695 0.8929; neighbours 1 P at 1.54 Å, 1 Nb at 2.07 Å, 1 Na at 2.59 Å
O ×4 at 0.2368 0.6802 0.6997; neighbours 2 Nb at 1.90–1.96 Å, 2 K at 2.80–3.41 Å
O ×4 at 0.6788 0.4049 0.2980; neighbours 2 Nb at 1.84–2.07 Å, 2 K at 2.80–3.43 Å
O ×4 at 0.2394 0.6269 0.9341; neighbours 1 P at 1.53 Å, 1 Nb at 2.13 Å, 1 Na at 2.49 Å
O ×4 at 0.8588 0.4144 0.2998; neighbours 2 Nb at 1.89–1.97 Å, 2 K at 2.81–3.42 Å
O ×4 at 0.4947 0.3404 0.1052; neighbours 1 P at 1.54 Å, 1 Nb at 2.08 Å, 1 Na at 2.58 Å
Volume 699.9 Å³ per formula unit, formation energy -148.70 eV per formula unit

Li2Cr3TiO8
Space group P2_1/m (No. 11), 28 atoms in the conventional cell
Cell: a = 5.766 Å, b = 5.765 Å, c = 8.485 Å, β = 91.87 °
Li ×2 at 0.5000 0.5000 0.0000; neighbours 6 O at 2.10–2.25 Å
Li ×2 at 0.0000 0.0000 0.5000; neighbours 6 O at 2.11–2.26 Å
Ti ×2 at 0.7344 0.7500 0.7510; neighbours 6 O at 1.90–2.00 Å
Cr ×2 at 0.5000 0.0000 0.5000; neighbours 6 O at 1.98–2.00 Å
Cr ×2 at 0.0000 0.0000 0.0000; neighbours 6 O at 1.97–2.00 Å
Cr ×2 at 0.2391 0.7500 0.2503; neighbours 6 O at 1.85–1.95 Å
O ×2 at 0.2332 0.7500 0.0204; neighbours 3 Cr at 1.95–1.97 Å, 2 Li at 2.12 Å
O ×2 at 0.7359 0.2500 0.5205; neighbours 3 Cr at 1.95–1.99 Å, 2 Li at 2.11 Å
O ×2 at 0.7352 0.7500 0.5222; neighbours 1 Ti at 1.94 Å, 2 Cr at 1.98 Å, 2 Li at 2.11 Å
O ×2 at 0.2369 0.2500 0.0208; neighbours 1 Ti at 1.94 Å, 2 Cr at 1.99 Å, 2 Li at 2.10 Å
O ×4 at 0.4727 0.5069 0.2641; neighbours 1 Ti at 1.90 Å, 2 Cr at 1.94–2.00 Å, 1 Li at 2.25 Å
O ×4 at 0.9682 0.0053 0.7648; neighbours 2 Cr at 1.85–2.00 Å, 1 Ti at 2.00 Å, 1 Li at 2.26 Å
Volume 141.0 Å³ per formula unit, formation energy -34.15 eV per formula unit

CaCuTiP3O12
Space group R3c (No. 161), 108 atoms in the conventional cell
Cell: a = 8.456 Å, c = 21.566 Å
Ca ×6 at 0.3333 0.6667 0.6690; neighbours 6 O at 2.33–2.39 Å
Ti ×6 at 0.0000 0.0000 0.8536; neighbours 6 O at 1.86–2.01 Å
Cu ×6 at 0.6667 0.3333 0.9799; neighbours 6 O at 1.91–1.99 Å
P ×18 at 0.6211 0.6642 0.9159; neighbours 4 O at 1.51–1.54 Å
O ×18 at 0.7929 0.9750 0.6904; neighbours 1 P at 1.51 Å, 1 Cu at 1.91 Å
O ×18 at 0.8095 0.8398 0.9158; neighbours 1 P at 1.54 Å, 1 Ti at 2.01 Å, 1 Ca at 2.39 Å
O ×18 at 0.6463 0.4981 0.9188; neighbours 1 P at 1.52 Å, 1 Cu at 1.99 Å, 1 Ca at 2.33 Å
O ×18 at 0.1939 0.1801 0.8082; neighbours 1 P at 1.54 Å, 1 Ti at 1.86 Å
Volume 222.6 Å³ per formula unit, formation energy -45.21 eV per formula unit

MgCdH4N4O10
Space group C2/c (No. 15), 80 atoms in the conventional cell
Cell: a = 11.300 Å, b = 6.872 Å, c = 11.929 Å, β = 91.76 °
Mg ×4 at 0.7500 0.2500 0.5000; neighbours 6 O at 2.00–2.12 Å
Cd ×4 at 0.5000 0.5124 0.2500; neighbours 8 O at 2.35–2.51 Å
H ×8 at 0.6818 0.1032 0.0625; neighbours 1 O at 0.97 Å
H ×8 at 0.6810 0.0991 0.9334; neighbours 1 O at 0.97 Å
N ×8 at 0.5089 0.2157 0.4179; neighbours 2 O at 1.25–1.27 Å
N ×8 at 0.3229 0.8122 0.2719; neighbours 2 O at 1.25–1.26 Å
O ×8 at 0.4208 0.2575 0.3574; neighbours 1 N at 1.25 Å, 1 Cd at 2.36 Å
O ×8 at 0.5979 0.3225 0.3998; neighbours 1 N at 1.27 Å, 1 Mg at 2.12 Å, 1 Cd at 2.45 Å
O ×8 at 0.3783 0.7703 0.1863; neighbours 1 N at 1.25 Å, 1 Cd at 2.35 Å
O ×8 at 0.3477 0.7014 0.3539; neighbours 1 N at 1.26 Å, 1 Mg at 2.12 Å, 1 Cd at 2.51 Å
O ×8 at 0.7160 0.0361 0.9996; neighbours 2 H at 0.97 Å, 1 Mg at 2.00 Å
Volume 231.5 Å³ per formula unit, formation energy -16.97 eV per formula unit

Rb2ThP3Se9
Space group P-1 (No. 2), 60 atoms in the conventional cell
Cell: a = 10.256 Å, b = 10.508 Å, c = 16.618 Å, α = 90.49 °, β = 107.79 °, γ = 91.96 °
Rb ×2 at 0.0262 0.7512 0.5328; neighbours 12 Se at 3.43–4.33 Å
Rb ×2 at 0.2968 0.3287 0.1522; neighbours 9 Se at 3.36–4.00 Å
Rb ×2 at 0.4524 0.2390 0.4577; neighbours 9 Se at 3.53–4.19 Å
Rb ×2 at 0.7414 0.1802 0.1291; neighbours 10 Se at 3.40–4.11 Å
Th ×2 at 0.1942 0.2758 0.7783; neighbours 9 Se at 2.99–3.22 Å
Th ×2 at 0.7740 0.2186 0.8302; neighbours 9 Se at 2.97–3.23 Å
P ×2 at 0.2755 0.0702 0.6227; neighbours 3 Se at 2.13–2.20 Å, 1 P at 2.22 Å
P ×2 at 0.9299 0.9236 0.0094; neighbours 3 Se at 2.16–2.22 Å, 1 P at 2.21 Å
P ×2 at 0.4906 0.4290 0.9466; neighbours 3 Se at 2.18–2.19 Å, 1 P at 2.27 Å
P ×2 at 0.2152 0.5855 0.3496; neighbours 3 Se at 2.13–2.24 Å, 1 P at 2.22 Å
P ×2 at 0.4612 0.9963 0.7159; neighbours 3 Se at 2.14–2.24 Å, 1 P at 2.22 Å
P ×2 at 0.9563 0.5412 0.7271; neighbours 3 Se at 2.13–2.25 Å, 1 P at 2.22 Å
Se ×2 at 0.2949 0.6130 0.0371; neighbours 1 P at 2.19 Å, 1 Th at 3.08 Å, 2 Rb at 3.47–3.56 Å
Se ×2 at 0.7035 0.7226 0.3718; neighbours 1 P at 2.18 Å, 1 Th at 2.99 Å, 2 Rb at 3.56–3.68 Å
Se ×2 at 0.7276 0.9841 0.9346; neighbours 1 P at 2.19 Å, 1 Th at 3.13 Å, 2 Rb at 3.55–3.78 Å
Se ×2 at 0.9924 0.5592 0.1485; neighbours 1 P at 2.25 Å, 2 Th at 3.12–3.23 Å, 1 Rb at 4.00 Å
Se ×2 at 0.6441 0.0486 0.6809; neighbours 1 P at 2.18 Å, 1 Th at 2.98 Å, 2 Rb at 3.70–4.19 Å
Se ×2 at 0.6344 0.7313 0.0323; neighbours 1 P at 2.18 Å, 1 Th at 3.10 Å, 2 Rb at 3.41–4.11 Å
Se ×2 at 0.6205 0.4884 0.1733; neighbours 1 P at 2.18 Å, 1 Th at 3.02 Å, 2 Rb at 3.59–3.65 Å
Se ×2 at 0.8896 0.2291 0.6741; neighbours 1 P at 2.24 Å, 2 Th at 3.09–3.17 Å, 1 Rb at 3.80 Å
Se ×2 at 0.1260 0.0179 0.6887; neighbours 1 P at 2.20 Å, 1 Th at 3.04 Å, 3 Rb at 3.62–4.33 Å
Se ×2 at 0.0130 0.7456 0.9856; neighbours 1 P at 2.16 Å, 1 Th at 3.18 Å, 2 Rb at 3.36–3.66 Å
Se ×2 at 0.0300 0.0646 0.8519; neighbours 1 P at 2.22 Å, 2 Th at 3.06–3.21 Å, 1 Rb at 3.49 Å
Se ×2 at 0.0984 0.2650 0.2775; neighbours 1 P at 2.13 Å, 4 Rb at 3.38–3.96 Å
Se ×2 at 0.4719 0.1206 0.8279; neighbours 1 P at 2.24 Å, 2 Th at 3.22 Å, 1 Rb at 3.98 Å
Se ×2 at 0.1128 0.5005 0.6668; neighbours 1 P at 2.19 Å, 1 Th at 2.99 Å, 2 Rb at 3.43–4.09 Å
Se ×2 at 0.2469 0.9878 0.5010; neighbours 1 P at 2.13 Å, 4 Rb at 3.46–3.91 Å
Se ×2 at 0.6274 0.4167 0.7144; neighbours 1 P at 2.19 Å, 1 Th at 2.97 Å, 1 Rb at 3.37 Å
Se ×2 at 0.4179 0.7959 0.7198; neighbours 1 P at 2.14 Å, 4 Rb at 3.36–4.27 Å
Se ×2 at 0.2755 0.5302 0.4780; neighbours 1 P at 2.13 Å, 4 Rb at 3.53–4.17 Å
Volume 426.0 Å³ per formula unit, formation energy -13.32 eV per formula unit